## XAs (Pa-3), X = Al, Ga and In (computed, ±0.05 eV/atom)

- AlAs: a 6.924 Å, volume per formula unit 41.5 Å³, X–As distance 2.41 Å, energy of formation -0.485 eV/atom
- GaAs: a 6.926 Å, volume per formula unit 41.5 Å³, X–As distance 2.41 Å, energy of formation -0.317 eV/atom
- InAs: a 7.387 Å, volume per formula unit 50.4 Å³, X–As distance 2.60 Å, energy of formation -0.233 eV/atom

* * *

## AAs (Fm-3m), A = La, Ce, Nd, Ho and Tm (±5 kJ/mol per atom)

LaAs: a 6.144 Å; volume per formula unit 58.0 Å³; A–As distance 3.07 Å; energy of formation -337 kJ/mol. CeAs: a 6.045 Å; volume per formula unit 55.2 Å³; A–As distance 3.02 Å; energy of formation -331 kJ/mol. NdAs: a 5.962 Å; volume per formula unit 53.0 Å³; A–As distance 2.98 Å; energy of formation -334 kJ/mol. HoAs: a 5.758 Å; volume per formula unit 47.7 Å³; A–As distance 2.88 Å; energy of formation -338 kJ/mol. TmAs: a 5.712 Å; volume per formula unit 46.6 Å³; A–As distance 2.86 Å; energy of formation -332 kJ/mol.

* * *

## TAsO4 (P3_121), T = B, Al and Ga (±0.03 eV per atom)

| compound | a (Å) | c (Å) | T–O distance (Å) | formation energy (eV per formula unit) |
| --- | --- | --- | --- | --- |
| BAsO4 | 4.526 | 10.282 | 1.47 | -11.67 |
| AlAsO4 | 5.005 | 11.198 | 1.74 | -14.03 |
| GaAsO4 | 4.967 | 11.369 | 1.82 | -10.92 |

* * *

## XAsO6 (Pbca), X = Al, In and Tl (±0.03 eV/atom)

{"compound": "AlAsO6", "a (Å)": "8.734", "b (Å)": "9.651", "c (Å)": "9.805", "volume per formula unit (Å³)": "103.3", "X–O distance (Å)": "1.79", "energy of formation (eV/atom)": "-1.062"}
{"compound": "InAsO6", "a (Å)": "8.835", "b (Å)": "10.225", "c (Å)": "10.192", "volume per formula unit (Å³)": "115.1", "X–O distance (Å)": "2.06", "energy of formation (eV/atom)": "-0.570"}
{"compound": "TlAsO6", "a (Å)": "8.948", "b (Å)": "10.163", "c (Å)": "10.334", "volume per formula unit (Å³)": "117.5", "X–O distance (Å)": "2.11", "energy of formation (eV/atom)": "-0.215"}